## MgTi2S2Cl12O2 polymorphs (calculated, ±7 meV/atom)

1) P1, 455.5 Å³ per formula unit, energy above the lowest 40 meV/atom; a = 5.790 Å, b = 7.494 Å, c = 11.171 Å, α = 73.7 °, β = 78.2 °, γ = 86.7 °
   Mg: 4 Cl at 2.26–2.51 Å
   Ti: 1 O at 2.08 Å, 5 Cl at 2.16–2.52 Å
   S: 1 O at 1.48 Å, 1 Cl at 2.00 Å
   Cl: 0 to 2 Ti at 2.16–2.52 Å, 0 to 1 S at 2.00 Å, 0 to 1 Mg at 2.26–2.51 Å
   O: 1 S at 1.48 Å, 1 Ti at 2.08 Å

2) P1, 453.4 Å³ per formula unit, energy above the lowest 0 meV/atom; a = 6.348 Å, b = 7.925 Å, c = 10.372 Å, α = 108.1 °, β = 90.8 °, γ = 112.3 °
   Mg: 5 Cl at 2.23–2.68 Å
   Ti: 1 O at 1.81–2.10 Å, 5 Cl at 2.16–2.55 Å
   S: 1 O at 1.47–1.55 Å, 1 to 2 Cl at 2.01–2.02 Å
   Cl: 0 to 2 Ti at 2.16–2.55 Å, 0 to 1 Mg at 2.23–2.68 Å, 0 to 1 S at 2.01–2.02 Å
   O: 1 S at 1.47–1.55 Å, 1 Ti at 1.81–2.10 Å

---

## Lowest-energy products of mixtures of solids, 0 K

TiCl4 + MnCl2: no products of lower energy found

2 HBr + W = H2 + WBr2
Formation energies (eV): HBr -0.579; W 0.000; H2 0.000; WBr2 -1.574.
ΔE = 1×(0.000) + 1×(-1.574) − 2×(-0.579) − 1×(0.000) ≈ -0.42 ± 0.3 eV

CrBr3 + SiBr4: no products of lower energy found

---

## Al2TiCl8 polymorphs (±1.7 kcal/mol)

A) P2_1/c, 285.5 Å³ per formula unit, relative energy 0.0 kcal/mol
   Ti: 6 Cl at 2.54–2.57 Å
   Al: 4 Cl at 2.09–2.17 Å
   Cl: 1 Al at 2.09 Å
   Cl: 1 Al at 2.17 Å, 1 Ti at 2.54 Å
   Cl: 1 Al at 2.16 Å, 1 Ti at 2.55 Å
   Cl: 1 Al at 2.16 Å, 1 Ti at 2.57 Å

B) C2/c, 282.5 Å³ per formula unit, relative energy 0.0 kcal/mol
   Ti: 6 Cl at 2.55 Å
   Al: 4 Cl at 2.09–2.17 Å
   Cl: 1 Al at 2.09 Å
   Cl: 1 Al at 2.16 Å, 1 Ti at 2.56 Å
   Cl: 1 Al at 2.17 Å, 1 Ti at 2.56 Å
   Cl: 1 Al at 2.17 Å, 1 Ti at 2.55 Å